Relaxed crystal structure (computed, ±0.05 eV per atom)

### TiNi4
Space group R-3m (No. 166), 15 atoms in the conventional cell
Cell: a = 2.565 Å, c = 30.856 Å
Ti ×3 at 0.0000 0.0000 0.0000; neighbours 6 Ti at 2.56 Å, 6 Ni at 2.61 Å
Ni ×6 at 0.3333 0.6667 0.2637; neighbours 9 Ni at 2.50–2.56 Å, 3 Ti at 2.61 Å
Ni ×6 at 0.0000 0.0000 0.1986; neighbours 12 Ni at 2.46–2.56 Å
Volume 58.6 Å³ per formula unit, formation energy 0.09 eV per formula unit
Same arrangement of atoms: Ag4In, CuAu4, Au4Hg, Tl4Bi